Polymorphs of CaCu3Ti4O12 (calculated, machine-learned potential, ±3 kcal/mol)

A) Im-3, 199.6 Å³ per formula unit, relative energy 0.0 kcal/mol; a = 7.363 Å
   Ca: 12 O at 2.59 Å
   Ti: 6 O at 1.95 Å
   Cu: 4 O at 1.96 Å
   O: 2 Ti at 1.95 Å, 1 Cu at 1.96 Å, 1 Ca at 2.59 Å

B) Cm, 213.4 Å³ per formula unit, relative energy 61.8 kcal/mol; a = 10.724 Å, b = 7.314 Å, c = 7.633 Å, β = 134.5 °
   Ca: 8 O at 2.23–2.52 Å
   Ti: 6 O at 1.75–2.29 Å
   Cu: 4 to 5 O at 1.94–2.40 Å
   O: 0 to 2 Cu at 1.94–2.40 Å, 2 Ti at 1.75–2.29 Å, 0 to 1 Ca at 2.23–2.52 Å

* * *

Polymorphs of Ca3Ti2N4 (±7 meV/atom)

a) C2/c, 128.3 Å³ per formula unit, energy above the lowest 9 meV/atom; a = 11.005 Å, b = 8.365 Å, c = 5.576 Å, β = 91.5 °
   Ca (0.610, 0.368, 0.030): 6 N at 2.49–2.86 Å
   Ca (0.500, 0.105, 0.750): 6 N at 2.48–2.58 Å
   Ti (0.298, 0.881, 0.592): 4 N at 1.95–2.11 Å, 1 Ti at 2.64 Å
   N (0.619, 0.328, 0.539): 2 Ti at 2.03–2.11 Å, 5 Ca at 2.55–2.86 Å
   N (0.341, 0.921, 0.929): 2 Ti at 1.95 Å, 4 Ca at 2.48–2.66 Å
b) Pnna, 133.7 Å³ per formula unit, energy above the lowest 0 meV/atom; a = 5.810 Å, b = 10.034 Å, c = 9.174 Å
   Ca (0.115, 0.156, 0.422): 5 N at 2.43–2.93 Å
   Ca (0.250, 0.500, 0.398): 6 N at 2.55–2.80 Å
   Ti (0.250, 0.500, 0.732): 4 N at 1.96 Å, 2 Ti at 2.60 Å
   Ti (0.137, 0.250, 0.750): 4 N at 2.01 Å, 2 Ti at 2.60 Å
   N (0.347, 0.348, 0.612): 2 Ti at 1.96–2.01 Å, 4 Ca at 2.50–2.93 Å
   N (0.989, 0.416, 0.834): 2 Ti at 1.97–2.03 Å, 4 Ca at 2.43–2.68 Å

* * *

Polymorphs of Ca4Mn3TiO11

1) P1, 214.2 Å³ per formula unit, relative energy 2 meV/atom; a = 7.501 Å, b = 7.505 Å, c = 7.610 Å, α = 90.0 °, β = 89.6 °, γ = 89.9 °
   Ca: 9 to 11 O at 2.26–3.15 Å
   Ti: 5 to 6 O at 1.74–2.03 Å
   Mn: 5 to 6 O at 1.84–2.05 Å
   O: 0 to 2 Ti at 1.74–2.03 Å, 0 to 2 Mn at 1.84–2.05 Å, 3 to 4 Ca at 2.26–3.15 Å

2) P1, 219.9 Å³ per formula unit, relative energy 0 meV/atom; a = 5.344 Å, b = 10.620 Å, c = 15.498 Å, α = 89.6 °, β = 89.5 °, γ = 89.2 °
   Ca: 7 to 12 O at 2.23–3.15 Å
   Ti: 4 to 6 O at 1.76–2.21 Å
   Mn: 4 to 6 O at 1.79–2.51 Å
   O: 0 to 2 Mn at 1.79–2.51 Å, 2 to 4 Ca at 2.23–3.15 Å, 0 to 2 Ti at 1.76–2.21 Å